# Relaxed crystal structures (calculated, ±0.05 eV/atom)

BN
Space group P6_3/mmc (No. 194), 4 atoms in the conventional cell
Cell: a = 2.498 Å, c = 6.725 Å
B ×2 at 0.0000 0.0000 0.7500; neighbours 3 N at 1.44 Å
N ×2 at 0.6667 0.3333 0.2500; neighbours 3 B at 1.44 Å
Volume 18.2 Å³ per formula unit, formation energy −1.330 eV/atom

---

Rb2NaErF6
Space group Fm-3m (No. 225), 40 atoms in the conventional cell
Cell: a = 8.776 Å
Rb ×8 at 0.2500 0.2500 0.2500; neighbours 12 F at 3.10 Å
Na ×4 at 0.0000 0.5000 0.0000; neighbours 6 F at 2.24 Å
Er ×4 at 0.0000 0.0000 0.0000; neighbours 6 F at 2.14 Å
F ×24 at 0.0000 0.0000 0.2442; neighbours 1 Er at 2.14 Å, 1 Na at 2.24 Å, 4 Rb at 3.10 Å
Volume 169.0 Å³ per formula unit, formation energy −3.583 eV/atom
Same arrangement of atoms: K2LiFeF6, K2HgBiI6, Cs2KYBr6, Ca2LuNbO6

---

MgS
Space group F-43m (No. 216), 8 atoms in the conventional cell
Cell: a = 5.634 Å
Mg ×4 at 0.5000 0.0000 0.5000; neighbours 4 S at 2.44 Å
S ×4 at 0.7500 0.2500 0.2500; neighbours 4 Mg at 2.44 Å
Volume 44.7 Å³ per formula unit, formation energy −1.699 eV/atom
Same arrangement of atoms: AgBr, CdS, MnSe, HfN

---

MgMn4Fe2O8
Space group I-4m2 (No. 119), 30 atoms in the conventional cell
Cell: a = 5.937 Å, c = 10.375 Å
Mg ×2 at 0.5000 0.0000 0.7500; neighbours 4 O at 2.01 Å
Mn ×8 at 0.0000 0.7528 0.4327; neighbours 5 O at 2.04–2.17 Å, 2 Mn at 2.50 Å
Fe ×2 at 0.5000 0.0000 0.2500; neighbours 4 O at 1.96 Å
Fe ×2 at 0.5000 0.5000 0.5000; neighbours 4 O at 1.95 Å
O ×8 at 0.5000 0.2327 0.6093; neighbours 1 Fe at 1.95 Å, 1 Mg at 2.01 Å, 2 Mn at 2.09 Å
O ×8 at 0.7541 0.0000 0.3706; neighbours 1 Fe at 1.96 Å, 3 Mn at 2.04–2.17 Å
Volume 182.8 Å³ per formula unit, formation energy −1.593 eV/atom
Same arrangement of atoms: MgDy2Mn4O8

---

Ce4Co2Sn5
Space group C2/m (No. 12), 22 atoms in the conventional cell
Cell: a = 14.017 Å, b = 4.509 Å, c = 10.881 Å, β = 128.23 °
Ce ×4 at 0.5619 0.5000 0.7206; neighbours 8 Sn at 3.17–3.64 Å, 3 Co at 3.24–3.64 Å, 7 Ce at 3.82–4.52 Å
Ce ×4 at 0.3306 0.0000 0.7126; neighbours 2 Co at 3.15 Å, 7 Sn at 3.19–3.53 Å, 9 Ce at 3.82–4.99 Å
Co ×4 at 0.2714 0.5000 0.8580; neighbours 5 Sn at 2.56–2.68 Å, 5 Ce at 3.15–3.64 Å
Sn ×4 at 0.8748 0.5000 0.4466; neighbours 1 Co at 2.60 Å, 1 Sn at 2.94 Å, 7 Ce at 3.19–3.34 Å
Sn ×2 at 0.5000 0.5000 0.0000; neighbours 2 Co at 2.56 Å, 4 Sn at 3.21 Å, 6 Ce at 3.36–3.64 Å
Sn ×4 at 0.3489 0.0000 0.0237; neighbours 3 Co at 2.66–2.68 Å, 5 Ce at 3.17–3.53 Å, 4 Sn at 3.21–3.36 Å
Volume 270.1 Å³ per formula unit, formation energy −0.737 eV/atom

---

Mg2GdNi9
Space group R-3m (No. 166), 36 atoms in the conventional cell
Cell: a = 4.840 Å, c = 23.553 Å
Gd ×3 at 0.6667 0.3333 0.3333; neighbours 18 Ni at 2.79–3.14 Å, 2 Mg at 3.39 Å, 6 Gd at 4.84 Å
Mg ×6 at 0.6667 0.3333 0.1894; neighbours 12 Ni at 2.79–2.85 Å, 3 Mg at 2.99 Å, 1 Gd at 3.39 Å
Ni ×18 at 0.9973 0.4987 0.0848; neighbours 7 Ni at 2.39–2.44 Å, 3 Mg at 2.79–2.83 Å, 2 Gd at 3.14 Å
Ni ×6 at 0.3333 0.6667 0.3331; neighbours 9 Ni at 2.44–2.79 Å, 3 Gd at 2.79 Å
Ni ×3 at 0.3333 0.6667 0.1667; neighbours 6 Ni at 2.39 Å, 6 Mg at 2.85 Å
Volume 159.3 Å³ per formula unit, formation energy −0.239 eV/atom
Same arrangement of atoms: Mg2LaNi9, Mg2PrNi9, Mg2SmNi9, Mg2CeNi9

---

Mg2V2O7
Space group P-1 (No. 2), 22 atoms in the conventional cell
Cell: a = 4.922 Å, b = 5.393 Å, c = 10.563 Å, α = 100.79 °, β = 102.57 °, γ = 98.60 °
Mg ×2 at 0.5122 0.7900 0.0830; neighbours 6 O at 1.99–2.21 Å
Mg ×2 at 0.4228 0.2138 0.4169; neighbours 6 O at 2.05–2.20 Å
V ×2 at 0.0362 0.3522 0.6412; neighbours 4 O at 1.63–1.82 Å
V ×2 at 0.8548 0.7948 0.8636; neighbours 5 O at 1.68–2.31 Å
O ×2 at 0.2923 0.4462 0.5637; neighbours 1 V at 1.71 Å, 2 Mg at 2.08 Å
O ×2 at 0.6269 0.9627 0.7858; neighbours 1 V at 1.71 Å, 2 Mg at 2.04–2.12 Å
O ×2 at 0.7637 0.1165 0.5410; neighbours 1 V at 1.70 Å, 2 Mg at 2.05–2.09 Å
O ×2 at 0.3088 0.4226 0.0686; neighbours 1 V at 1.68 Å, 2 Mg at 2.04–2.21 Å
O ×2 at 0.8965 0.6289 0.7082; neighbours 2 V at 1.78–1.82 Å, 1 Mg at 2.20 Å
O ×2 at 0.2079 0.9213 0.9566; neighbours 2 V at 1.76–2.31 Å, 2 Mg at 2.08 Å
O ×2 at 0.1772 0.2438 0.7694; neighbours 1 V at 1.63 Å, 1 Mg at 1.99 Å
Volume 131.7 Å³ per formula unit, formation energy −2.696 eV/atom

---

NaIn4PS5O24
Space group P1 (No. 1), 105 atoms in the conventional cell
Cell: a = 8.430 Å, b = 8.435 Å, c = 23.106 Å, α = 89.90 °, β = 89.78 °, γ = 60.22 °
Na: neighbours 6 to 8 O at 2.34–3.03 Å
In: neighbours 6 O at 2.01–2.20 Å
P: neighbours 4 O at 1.51–1.55 Å
S: neighbours 4 O at 1.45–1.49 Å
O: neighbours 0 to 1 S at 1.45–1.49 Å, 1 In at 2.01–2.20 Å, 0 to 1 P at 1.51–1.55 Å, 0 to 1 Na at 2.34–3.03 Å
Volume 475.3 Å³ per formula unit, formation energy −1.841 eV/atom

# Relaxed crystal structure (±0.7 kcal/mol per atom)

### PmInO3
Space group Amm2 (No. 38), 10 atoms in the conventional cell
Cell: a = 3.701 Å, b = 4.191 Å, c = 10.949 Å
Pm ×2 at 0.5000 0.5000 0.3415; neighbours 6 O at 2.31–2.39 Å
In ×2 at 0.0000 0.0000 0.5312; neighbours 5 O at 2.02–2.17 Å
O ×2 at 0.0000 0.0000 0.7154; neighbours 1 In at 2.02 Å, 2 Pm at 2.31 Å
O ×2 at 0.5000 0.0000 0.4312; neighbours 2 In at 2.15 Å, 2 Pm at 2.31 Å
O ×2 at 0.0000 0.5000 0.4802; neighbours 2 In at 2.17 Å, 2 Pm at 2.39 Å
Volume 84.9 Å³ per formula unit, formation energy -317 kcal/mol